Mixtures of solids and their lowest-energy products at 0 K (computed, machine-learned potential)

MgSe + Ag: no products of lower energy found

Eu2O3 + K: no products of lower energy found